Relaxed crystal structures (calculated, ±1.2 kcal/mol per atom)

### LiGdO3
Space group Pm-3m (No. 221), 5 atoms in the conventional cell
Cell: a = 3.655 Å
Li ×1 at 0.5000 0.5000 0.5000; neighbours 6 O at 1.83 Å
Gd ×1 at 0.0000 0.0000 0.0000; neighbours 12 O at 2.58 Å
O ×3 at 0.5000 0.5000 0.0000; neighbours 2 Li at 1.83 Å, 4 Gd at 2.58 Å
Volume 48.8 Å³ per formula unit, formation energy -234 kcal/mol
Same arrangement of atoms: RbWO3, KErO3, Ba3AsN, MoSiO3

---

### Li3GdO3
Space group P-31c (No. 163), 28 atoms in the conventional cell
Cell: a = 5.821 Å, c = 10.667 Å
Li ×12 at 0.9426 0.6305 0.4384; neighbours 4 O at 1.93–2.14 Å
Gd ×2 at 0.6667 0.3333 0.7500; neighbours 6 O at 2.30 Å
Gd ×2 at 0.0000 0.0000 0.2500; neighbours 6 O at 2.32 Å
O ×12 at 0.9616 0.6642 0.6190; neighbours 4 Li at 1.93–2.14 Å, 2 Gd at 2.30–2.32 Å
Volume 78.2 Å³ per formula unit, formation energy -423 kcal/mol
Same arrangement of atoms: Li3LaO3, Li3InO3

---

### LiGdW2O8
Space group I-4 (No. 82), 24 atoms in the conventional cell
Cell: a = 5.162 Å, c = 11.051 Å
Li ×2 at 0.5000 0.5000 0.5000; neighbours 8 O at 2.38–2.42 Å
Gd ×2 at 0.0000 0.5000 0.2500; neighbours 8 O at 2.36–2.39 Å
W ×2 at 0.0000 0.0000 0.5000; neighbours 8 O at 1.79–2.82 Å
W ×2 at 0.0000 0.5000 0.7500; neighbours 8 O at 1.79–2.80 Å
O ×8 at 0.7584 0.1576 0.5894; neighbours 2 W at 1.79–2.80 Å, 1 Gd at 2.36 Å, 1 Li at 2.42 Å
O ×8 at 0.6594 0.2456 0.3367; neighbours 2 W at 1.79–2.82 Å, 1 Li at 2.38 Å, 1 Gd at 2.39 Å
Volume 147.2 Å³ per formula unit, formation energy -736 kcal/mol
Same arrangement of atoms: CaCdW2O8, LiSmW2O8

---

### LiGd2Os
Space group Fm-3m (No. 225), 16 atoms in the conventional cell
Cell: a = 6.961 Å
Li ×4 at 0.0000 0.0000 0.0000; neighbours 8 Gd at 3.01 Å
Gd ×8 at 0.7500 0.7500 0.7500; neighbours 4 Os at 3.01 Å, 4 Li at 3.01 Å, 6 Gd at 3.48 Å
Os ×4 at 0.0000 0.0000 0.5000; neighbours 8 Gd at 3.01 Å
Volume 84.3 Å³ per formula unit, formation energy -10 kcal/mol
Same arrangement of atoms: Ac2CdSn, Pm2AgSi, Eu2AgPb, Pm2PdGe

---

### LiGdS2
Space group R-3m (No. 166), 12 atoms in the conventional cell
Cell: a = 3.922 Å, c = 18.343 Å
Li ×3 at 0.0000 0.0000 0.5000; neighbours 6 S at 2.72 Å
Gd ×3 at 0.6667 0.3333 0.3333; neighbours 6 S at 2.75 Å
S ×6 at 0.6667 0.3333 0.5819; neighbours 3 Li at 2.72 Å, 3 Gd at 2.75 Å
Volume 81.5 Å³ per formula unit, formation energy -193 kcal/mol
Same arrangement of atoms: HfTaN2, CaMnSe2, LaUS2, AgBiTe2

---

### LiGdSe2
Space group R-3m (No. 166), 12 atoms in the conventional cell
Cell: a = 4.066 Å, c = 19.273 Å
Li ×3 at 0.3333 0.6667 0.1667; neighbours 6 Se at 2.82 Å
Gd ×3 at 0.0000 0.0000 0.0000; neighbours 6 Se at 2.87 Å
Se ×6 at 0.6667 0.3333 0.0855; neighbours 3 Li at 2.82 Å, 3 Gd at 2.87 Å
Volume 92.0 Å³ per formula unit, formation energy -178 kcal/mol
Same arrangement of atoms: Hf2CH, SrPbS2, LiRhO2, NaPrS2

---

### LiGdSe2
Space group I4_1/amd (No. 141), 16 atoms in the conventional cell, origin choice 2
Cell: a = 5.693 Å, c = 11.486 Å
Li ×4 at 0.5000 0.7500 0.8750; neighbours 6 Se at 2.85–2.89 Å
Gd ×4 at 0.0000 0.2500 0.8750; neighbours 6 Se at 2.85 Å
Se ×8 at 0.0000 0.2500 0.1238; neighbours 3 Li at 2.85–2.89 Å, 3 Gd at 2.85 Å
Volume 93.1 Å³ per formula unit, formation energy -176 kcal/mol
Same arrangement of atoms: CuInSe2, NaLaS2, YbPrO2, ZrUN2

---

### GdLuO3
Space group Pnma (No. 62), 20 atoms in the conventional cell
Cell: a = 5.896 Å, b = 8.227 Å, c = 5.622 Å
Gd ×4 at 0.0571 0.7500 0.4806; neighbours 8 O at 2.26–3.02 Å
Lu ×4 at 0.0000 0.5000 0.0000; neighbours 6 O at 2.18–2.24 Å
O ×4 at 0.0696 0.2500 0.1408; neighbours 2 Lu at 2.24 Å, 2 Gd at 2.26–2.38 Å
O ×8 at 0.1914 0.0744 0.6877; neighbours 2 Lu at 2.18–2.19 Å, 3 Gd at 2.26–3.02 Å
Volume 68.2 Å³ per formula unit, formation energy -443 kcal/mol